# Crystal structure (computed, ±1.2 kcal/mol per atom)

### Ce5Ga2Ge
Space group I4/mcm (No. 140), 32 atoms in the conventional cell
Cell: a = 8.059 Å, c = 12.892 Å
Ce ×4; neighbours 4 Ga at 3.22 Å, 2 Ge at 3.22 Å, 8 Ce at 3.58 Å
Ce ×16; neighbours 11 Ce at 2.98–4.21 Å, 3 Ga at 3.08–3.14 Å, 2 Ge at 3.21 Å
Ga ×8; neighbours 1 Ga at 2.72 Å, 8 Ce at 3.08–3.22 Å
Ge ×4; neighbours 10 Ce at 3.21 Å
Volume 209.3 Å³ per formula unit, formation energy -113 kcal/mol

# Crystal structures

### Ce2Ir3Ga9
Space group Cmcm (No. 63), 56 atoms in the conventional cell
Cell: a = 13.078 Å, b = 7.602 Å, c = 9.467 Å
Ce ×8 at 0.6641 0.6662 0.7500; neighbours 11 Ga at 3.03–3.16 Å, 6 Ir at 3.44–3.47 Å, 3 Ce at 4.29–4.42 Å
Ga ×4 at 0.5000 0.3694 0.7500; neighbours 2 Ir at 2.57 Å, 6 Ga at 2.72 Å, 2 Ce at 3.11 Å
Ga ×16 at 0.3337 0.3314 0.9231; neighbours 3 Ir at 2.59–2.63 Å, 5 Ga at 2.74–2.95 Å, 3 Ce at 3.03–3.10 Å
Ga ×8 at 0.5000 0.1659 0.4397; neighbours 3 Ir at 2.60–2.63 Å, 5 Ga at 2.77–2.83 Å, 2 Ce at 3.08 Å
Ga ×8 at 0.3974 0.0575 0.7500; neighbours 2 Ir at 2.57 Å, 6 Ga at 2.68–2.81 Å, 2 Ce at 3.08–3.16 Å
Ir ×8 at 0.6709 0.0000 0.0000; neighbours 8 Ga at 2.57–2.63 Å, 4 Ce at 3.44–3.47 Å
Ir ×4 at 0.5000 0.5000 0.0000; neighbours 8 Ga at 2.57–2.63 Å, 4 Ce at 3.44 Å
Volume 235.3 Å³ per formula unit, formation energy -256 kcal/mol

### Li3CeGa8
Space group P6/mmm (No. 191), 12 atoms in the conventional cell
Cell: a = 8.825 Å, c = 3.298 Å
Li ×3 at 0.5000 0.0000 0.0000; neighbours 12 Ga at 3.00–3.03 Å
Ce ×1 at 0.0000 0.0000 0.0000; neighbours 12 Ga at 3.11 Å, 2 Ce at 3.30 Å
Ga ×2 at 0.3333 0.6667 0.5000; neighbours 3 Ga at 2.46 Å, 6 Li at 3.03 Å
Ga ×6 at 0.1721 0.3443 0.5000; neighbours 3 Ga at 2.46–2.63 Å, 4 Li at 3.00 Å, 2 Ce at 3.11 Å
Volume 222.4 Å³ per formula unit, formation energy -89 kcal/mol

### Mg6CeGa
Space group Pm (No. 6), 8 atoms in the conventional cell
Cell: a = 6.134 Å, b = 4.931 Å, c = 6.529 Å, β = 106.73 °
Ce ×1 at 0.1202 0.5000 0.3942; neighbours 2 Ga at 3.03–3.24 Å, 12 Mg at 3.29–4.06 Å, 2 Ce at 4.93 Å
Mg ×1 at 0.1909 0.5000 0.9137; neighbours 1 Ga at 2.99 Å, 6 Mg at 3.08–3.21 Å, 2 Ce at 3.29 Å
Mg ×1 at 0.6671 0.5000 0.8028; neighbours 8 Mg at 3.02–3.21 Å, 1 Ga at 3.26 Å, 2 Ce at 3.64–4.06 Å
Mg ×1 at 0.3687 0.0000 0.2116; neighbours 2 Ga at 2.83 Å, 7 Mg at 3.12–3.28 Å, 2 Ce at 3.30 Å
Mg ×1 at 0.8376 0.0000 0.0876; neighbours 7 Mg at 3.08–3.27 Å, 2 Ce at 3.33 Å
Mg ×1 at 0.3705 0.0000 0.7097; neighbours 9 Mg at 3.02–3.28 Å, 2 Ce at 3.30 Å
Mg ×1 at 0.8400 0.0000 0.5898; neighbours 7 Mg at 3.12–3.27 Å, 2 Ga at 3.22 Å, 2 Ce at 3.45 Å
Ga ×1 at 0.6051 0.5000 0.2905; neighbours 6 Mg at 2.83–3.26 Å, 2 Ce at 3.03–3.24 Å
Volume 189.1 Å³ per formula unit, formation energy -19 kcal/mol

### Mg14CeGa
Space group Amm2 (No. 38), 32 atoms in the conventional cell
Cell: a = 10.273 Å, b = 6.291 Å, c = 11.484 Å
Ce ×2 at 0.5000 0.5000 0.6807; neighbours 2 Ga at 3.16 Å, 14 Mg at 3.20–4.25 Å
Mg ×2 at 0.0000 0.5000 0.6678; neighbours 12 Mg at 3.13–3.28 Å
Mg ×2 at 0.0000 0.0000 0.6690; neighbours 12 Mg at 3.15–3.31 Å
Mg ×4 at 0.5000 0.7565 0.4318; neighbours 1 Ga at 2.96 Å, 8 Mg at 3.06–3.27 Å, 2 Ce at 3.26–3.28 Å
Mg ×4 at 0.0000 0.7440 0.4168; neighbours 12 Mg at 3.07–3.36 Å
Mg ×8 at 0.2460 0.7492 0.5796; neighbours 10 Mg at 3.11–3.36 Å, 1 Ga at 3.16 Å, 1 Ce at 3.26 Å
Mg ×4 at 0.2408 0.0000 0.3349; neighbours 11 Mg at 3.10–3.32 Å, 1 Ce at 3.20 Å
Mg ×4 at 0.2716 0.5000 0.3222; neighbours 1 Ga at 3.05 Å, 11 Mg at 3.11–3.36 Å, 2 Ce at 4.25 Å
Ga ×2 at 0.5000 0.0000 0.6529; neighbours 8 Mg at 2.96–3.16 Å, 2 Ce at 3.16 Å
Volume 371.1 Å³ per formula unit, formation energy -12 kcal/mol

### CeNiGa2
Space group Cmmm (No. 65), 16 atoms in the conventional cell
Cell: a = 4.170 Å, b = 17.400 Å, c = 4.122 Å
Ce ×4 at 0.5000 0.1418 0.0000; neighbours 10 Ga at 3.16–3.30 Å, 4 Ni at 3.16 Å, 7 Ce at 4.12–4.94 Å
Ga ×4 at 0.5000 0.2903 0.5000; neighbours 1 Ni at 2.37 Å, 2 Ga at 2.51 Å, 6 Ce at 3.16–3.30 Å
Ga ×2 at 0.5000 0.5000 0.0000; neighbours 4 Ni at 2.43 Å, 4 Ga at 2.93 Å, 4 Ce at 3.23 Å
Ga ×2 at 0.0000 0.5000 0.5000; neighbours 4 Ni at 2.45 Å, 4 Ga at 2.93 Å, 4 Ce at 3.22 Å
Ni ×4 at 0.5000 0.4266 0.5000; neighbours 5 Ga at 2.37–2.45 Å, 1 Ni at 2.56 Å, 4 Ce at 3.16 Å
Volume 74.8 Å³ per formula unit, formation energy -67 kcal/mol

### CeNiGa6
Space group P4/mmm (No. 123), 8 atoms in the conventional cell
Cell: a = 4.229 Å, c = 7.857 Å
Ce ×1 at 0.0000 0.0000 0.5000; neighbours 16 Ga at 3.22–3.38 Å, 2 Ni at 3.93 Å, 4 Ce at 4.23 Å
Ga ×2 at 0.5000 0.5000 0.3490; neighbours 5 Ga at 2.37–2.57 Å, 4 Ce at 3.22 Å
Ga ×4 at 0.5000 0.0000 0.1637; neighbours 2 Ni at 2.48 Å, 7 Ga at 2.57–2.99 Å, 2 Ce at 3.38 Å
Ni ×1 at 0.0000 0.0000 0.0000; neighbours 8 Ga at 2.48 Å, 2 Ce at 3.93 Å
Volume 140.5 Å³ per formula unit, formation energy -97 kcal/mol

### CeNi3Ga2
Space group Cmmm (No. 65), 12 atoms in the conventional cell
Cell: a = 5.183 Å, b = 8.601 Å, c = 4.077 Å
Ce ×2 at 0.0000 0.0000 0.0000; neighbours 10 Ni at 2.87–3.30 Å, 8 Ga at 3.23 Å, 6 Ce at 4.08–5.02 Å
Ga ×4 at 0.2500 0.7500 0.5000; neighbours 6 Ni at 2.51 Å, 2 Ga at 2.59 Å, 4 Ce at 3.23 Å
Ni ×4 at 0.0000 0.3341 0.0000; neighbours 5 Ni at 2.49–2.97 Å, 4 Ga at 2.52 Å, 3 Ce at 2.87–2.96 Å
Ni ×2 at 0.5000 0.0000 0.5000; neighbours 4 Ni at 2.49 Å, 4 Ga at 2.51 Å, 4 Ce at 3.30 Å
Volume 90.9 Å³ per formula unit, formation energy -81 kcal/mol

### Ce2NiGa12
Space group P4/nbm (No. 125), 30 atoms in the conventional cell, origin choice 2
Cell: a = 5.990 Å, c = 15.324 Å
Ce ×4 at 0.2500 0.7500 0.7562; neighbours 16 Ga at 3.14–3.96 Å, 1 Ni at 3.74 Å, 4 Ce at 4.24 Å
Ga ×8 at 0.9235 0.4235 0.4288; neighbours 6 Ga at 2.54–3.01 Å, 2 Ce at 3.19–3.96 Å
Ga ×4 at 0.2500 0.2500 0.3407; neighbours 5 Ga at 2.42–2.59 Å, 4 Ce at 3.34 Å
Ga ×8 at 0.9996 0.0004 0.0837; neighbours 2 Ni at 2.47 Å, 7 Ga at 2.57–3.00 Å, 2 Ce at 3.24 Å
Ga ×4 at 0.7500 0.7500 0.8173; neighbours 5 Ga at 2.42–2.60 Å, 4 Ce at 3.14 Å
Ni ×2 at 0.2500 0.7500 0.0000; neighbours 8 Ga at 2.47 Å, 2 Ce at 3.74 Å
Volume 274.9 Å³ per formula unit, formation energy -171 kcal/mol
Same arrangement of atoms: Ce2PdGa12, Pr2NiGa12, Ce2CuGa12, Pr2PdGa12